Polymorphs of PNF2 (calculated, ±7 meV/atom)

A) Pnma, 57.0 Å³ per formula unit, energy above the lowest 7 meV/atom; a = 6.743 Å, b = 11.960 Å, c = 8.479 Å
   P: 2 F at 1.52 Å, 2 N at 1.56 Å
   N: 2 P at 1.56 Å
   F: 1 P at 1.52 Å

B) P2_1/c, 56.3 Å³ per formula unit, energy above the lowest 4 meV/atom; a = 7.344 Å, b = 14.306 Å, c = 11.748 Å, β = 114.1 °
   P: 2 F at 1.52 Å, 2 N at 1.54 Å
   N: 2 P at 1.54 Å
   F: 1 P at 1.52 Å

C) P2_1/c, 57.1 Å³ per formula unit, energy above the lowest 6 meV/atom; a = 4.900 Å, b = 15.155 Å, c = 15.519 Å, β = 97.7 °
   P: 2 F at 1.52–1.54 Å, 2 N at 1.54–1.56 Å
   N: 2 P at 1.54–1.56 Å
   F: 1 P at 1.52–1.54 Å

D) Cmc2_1, 54.7 Å³ per formula unit, energy above the lowest 0 meV/atom; a = 8.512 Å, b = 5.244 Å, c = 4.899 Å
   P: 2 F at 1.53 Å, 2 N at 1.55 Å
   N: 2 P at 1.55 Å
   F: 1 P at 1.53 Å

---

Polymorphs of PO2 (±1.9 kJ/mol)

1) C2/c, 40.7 Å³ per formula unit, energy above the lowest 0.0 kJ/mol; a = 9.585 Å, b = 10.109 Å, c = 6.782 Å, β = 97.5 °
   P (0.643, 0.615, 0.326): 4 O at 1.44–1.61 Å
   P (0.038, 0.318, 0.046): 3 O at 1.62–1.68 Å
   O (0.000, 0.385, 0.250): 2 P at 1.62 Å
   O (0.160, 0.210, 0.147): 2 P at 1.57–1.68 Å
   O (0.095, 0.209, 0.491): 2 P at 1.58–1.68 Å
   O (0.000, 0.037, 0.250): 2 P at 1.61 Å
   O (0.240, 0.471, 0.609): 1 P at 1.44 Å
2) Pmm2, 34.2 Å³ per formula unit, energy above the lowest 195.0 kJ/mol; a = 2.629 Å, b = 3.225 Å, c = 4.029 Å
   P (0.000, 0.000, 0.955): 4 O at 1.65–1.70 Å
   O (0.500, 0.000, 0.204): 2 P at 1.65 Å
   O (0.000, 0.500, 0.821): 2 P at 1.70 Å

---

Polymorphs of Pa3H (±3 kJ/mol)

a) Pm-3m, 82.5 Å³ per formula unit, relative energy 265.2 kJ/mol
   Pa: 4 H at 3.08 Å
   H: 12 Pa at 3.08 Å
b) P-1, 78.9 Å³ per formula unit, relative energy 0.0 kJ/mol
   Pa: 1 H at 2.49 Å
   Pa: 2 H at 2.26–2.51 Å
   Pa: 3 H at 2.26–2.50 Å
   H: 6 Pa at 2.26–2.51 Å

---

Polymorphs of Pa3Re (±7 meV/atom)

A) Fm-3m, 87.4 Å³ per formula unit, relative energy 35 meV/atom; a = 7.044 Å
   Pa (0.250, 0.750, 0.750): 22 Pa at 3.05–4.98 Å, 4 Re at 3.05 Å
   Pa (0.000, 0.000, 0.500): 20 Pa at 3.05–4.98 Å, 6 Re at 3.52 Å
   Re (0.500, 0.000, 0.500): 14 Pa at 3.05–3.52 Å

B) P2_1/m, 88.7 Å³ per formula unit, relative energy 0 meV/atom; a = 6.022 Å, b = 5.201 Å, c = 6.414 Å, β = 118.0 °
   Pa (0.701, 0.250, 0.879): 14 Pa at 2.84–4.94 Å, 4 Re at 2.92–3.51 Å
   Pa (0.220, 0.250, 0.434): 16 Pa at 2.95–4.98 Å, 4 Re at 2.97–3.12 Å
   Pa (0.169, 0.250, 0.870): 16 Pa at 2.84–4.98 Å, 4 Re at 2.96–3.47 Å
   Re (0.347, 0.750, 0.689): 12 Pa at 2.92–3.51 Å